Mixtures of solids and their lowest-energy products at 0 K (calculated, machine-learned potential)

SnO2 + Hg: no products of lower energy found
OsS2 + Hg: no products of lower energy found
ErN + Mg3N2: no products of lower energy found
3 IrSe2 + 4 Y ⟶ 3 Ir + 2 Y2Se3   -426 ± 11 kcal/mol
CrI3 + YI3: no products of lower energy found
BeF2 + CuF2: no products of lower energy found
TiBr4 + AlBr3: no products of lower energy found
VF5 + RhF3: no products of lower energy found
TaCl5 + FeCl2: no products of lower energy found
In2S3 + 3 Dy2S3 ⟶ 2 Dy3InS6   -5 ± 11 kcal/mol

---

CeF3 + Tm: no products of lower energy found
NdCl3 + AuCl3: no products of lower energy found
Tb2O3 + 2 Sc → 2 Tb + Sc2O3   -15 ± 3 kcal/mol
SbCl3 + 2 AsCl5 → SbAs2Cl13   -26 ± 3 kcal/mol